# Relaxed crystal structures (computed, ±0.07 eV/atom)

VReO4
Space group Cmcm (No. 63), 48 atoms in the conventional cell
Cell: a = 5.581 Å, b = 13.086 Å, c = 6.756 Å
V ×4 at 0.0000 0.3704 0.7500; neighbours 6 O at 1.88–1.95 Å, 2 V at 2.79 Å
V ×4 at 0.5000 0.6207 0.2500; neighbours 6 O at 1.93–2.08 Å, 2 V at 2.79 Å
Re ×8 at 0.7752 0.3751 0.2500; neighbours 6 O at 1.93–2.01 Å, 1 Re at 2.51 Å
O ×8 at 0.5000 0.6240 0.9421; neighbours 2 Re at 2.01 Å, 1 V at 2.08 Å
O ×8 at 0.0000 0.3735 0.4724; neighbours 1 V at 1.88 Å, 2 Re at 1.96 Å
O ×8 at 0.7579 0.5225 0.2500; neighbours 2 V at 1.93–1.95 Å, 1 Re at 1.93 Å
O ×8 at 0.2607 0.2723 0.7500; neighbours 1 Re at 1.93 Å, 2 V at 1.93 Å
Volume 61.7 Å³ per formula unit, formation energy -2.021 eV/atom

---

Li3Fe4B4O12
Space group P1 (No. 1), 46 atoms in the conventional cell
Cell: a = 5.164 Å, b = 8.887 Å, c = 9.938 Å, α = 89.32 °, β = 89.23 °, γ = 89.64 °
Li ×1 at 0.1817 0.1607 0.1524; neighbours 4 O at 1.88–2.06 Å
Li ×1 at 0.3205 0.3283 0.4233; neighbours 4 O at 1.90–2.09 Å
Li ×1 at 0.3368 0.3254 0.8951; neighbours 4 O at 1.94–2.15 Å
Li ×1 at 0.6497 0.6772 0.6627; neighbours 4 O at 1.86–2.03 Å
Li ×1 at 0.6869 0.6624 0.1644; neighbours 4 O at 1.85–2.04 Å
Li ×1 at 0.8281 0.8334 0.3973; neighbours 4 O at 1.91–2.08 Å
Fe ×1 at 0.1400 0.8483 0.6354; neighbours 5 O at 1.94–2.20 Å
Fe ×1 at 0.1847 0.4951 0.1327; neighbours 5 O at 1.96–2.22 Å
Fe ×1 at 0.3199 0.9896 0.8802; neighbours 5 O at 1.93–2.07 Å
Fe ×1 at 0.3387 0.6659 0.3851; neighbours 5 O at 1.96–2.20 Å
Fe ×1 at 0.6796 0.3336 0.6343; neighbours 5 O at 1.91–2.08 Å
Fe ×1 at 0.6841 0.9935 0.1239; neighbours 5 O at 1.93–2.20 Å
Fe ×1 at 0.8373 0.1585 0.3785; neighbours 5 O at 1.96–2.18 Å
Fe ×1 at 0.8285 0.5144 0.8876; neighbours 5 O at 1.90–2.34 Å
B ×1 at 0.1760 0.5061 0.6290; neighbours 3 O at 1.37–1.39 Å
B ×1 at 0.1737 0.8275 0.1315; neighbours 3 O at 1.35–1.40 Å
B ×1 at 0.3331 0.0007 0.3734; neighbours 3 O at 1.37 Å
B ×1 at 0.3241 0.6645 0.8738; neighbours 3 O at 1.35–1.39 Å
B ×1 at 0.6483 0.9970 0.6276; neighbours 3 O at 1.37–1.38 Å
B ×1 at 0.6724 0.3307 0.1250; neighbours 3 O at 1.38 Å
B ×1 at 0.8384 0.4962 0.3825; neighbours 3 O at 1.37–1.40 Å
B ×1 at 0.8274 0.1674 0.8785; neighbours 3 O at 1.37–1.40 Å
O ×1 at 0.0995 0.4840 0.3522; neighbours 1 B at 1.38 Å, 1 Li at 1.92 Å, 2 Fe at 2.07–2.22 Å
O ×1 at 0.0912 0.1616 0.8852; neighbours 1 B at 1.37 Å, 1 Fe at 1.93 Å, 1 Li at 1.94 Å
O ×1 at 0.1759 0.7932 0.8510; neighbours 1 B at 1.39 Å, 2 Fe at 1.93–2.20 Å
O ×1 at 0.1964 0.8764 0.4172; neighbours 1 B at 1.38 Å, 1 Li at 1.95 Å, 2 Fe at 2.03–2.20 Å
O ×1 at 0.2132 0.1382 0.3580; neighbours 1 B at 1.37 Å, 2 Li at 1.90–2.06 Å, 1 Fe at 1.96 Å
O ×1 at 0.2056 0.5315 0.9143; neighbours 1 B at 1.39 Å, 1 Li at 1.96 Å, 2 Fe at 1.98–2.19 Å
O ×1 at 0.3164 0.3742 0.6293; neighbours 1 B at 1.37 Å, 1 Fe at 1.91 Å, 1 Li at 2.09 Å
O ×1 at 0.2956 0.9592 0.0867; neighbours 1 B at 1.40 Å, 1 Li at 2.00 Å, 2 Fe at 2.07 Å
O ×1 at 0.2963 0.6400 0.5983; neighbours 1 B at 1.38 Å, 1 Li at 1.97 Å, 2 Fe at 2.05–2.14 Å
O ×1 at 0.3227 0.7035 0.1659; neighbours 1 B at 1.38 Å, 1 Li at 1.91 Å, 2 Fe at 2.02–2.20 Å
O ×1 at 0.4096 0.3188 0.1074; neighbours 1 B at 1.38 Å, 2 Li at 1.88–2.15 Å, 1 Fe at 1.96 Å
O ×1 at 0.4038 0.0002 0.6839; neighbours 1 B at 1.37 Å, 2 Fe at 1.99 Å
O ×1 at 0.5930 0.9881 0.3412; neighbours 1 B at 1.38 Å, 1 Li at 1.91 Å, 2 Fe at 2.02–2.20 Å
O ×1 at 0.5832 0.6696 0.8532; neighbours 1 B at 1.35 Å, 1 Fe at 1.90 Å, 1 Li at 1.92 Å
O ×1 at 0.7029 0.2991 0.8341; neighbours 1 B at 1.40 Å, 1 Li at 1.99 Å, 2 Fe at 2.01–2.10 Å
O ×1 at 0.7014 0.3697 0.4271; neighbours 1 B at 1.40 Å, 1 Li at 2.00 Å, 2 Fe at 2.06–2.08 Å
O ×1 at 0.7128 0.6310 0.3676; neighbours 1 B at 1.37 Å, 2 Li at 1.93–2.04 Å, 1 Fe at 1.96 Å
O ×1 at 0.6746 0.0489 0.9187; neighbours 1 B at 1.37 Å, 2 Fe at 1.95–2.09 Å
O ×1 at 0.7938 0.4671 0.0995; neighbours 1 B at 1.39 Å, 1 Li at 1.93 Å, 2 Fe at 2.07–2.15 Å
O ×1 at 0.7714 0.8635 0.6025; neighbours 1 B at 1.37 Å, 2 Li at 1.86–2.08 Å, 1 Fe at 1.94 Å
O ×1 at 0.7667 0.1305 0.5901; neighbours 1 B at 1.38 Å, 2 Fe at 1.91–2.14 Å
O ×1 at 0.8155 0.2067 0.1639; neighbours 1 B at 1.38 Å, 1 Li at 1.93 Å, 2 Fe at 2.06–2.18 Å
O ×1 at 0.9126 0.8228 0.1453; neighbours 1 B at 1.35 Å, 1 Li at 1.85 Å, 1 Fe at 1.93 Å
O ×1 at 0.9105 0.5052 0.6561; neighbours 1 B at 1.39 Å, 2 Fe at 1.96–2.34 Å, 1 Li at 2.03 Å
Volume 228.0 Å³ per formula unit, formation energy -2.219 eV/atom

---

InSnBr3
Space group P1 (No. 1), 40 atoms in the conventional cell
Cell: a = 11.807 Å, b = 11.869 Å, c = 11.906 Å, α = 117.36 °, β = 116.64 °, γ = 94.49 °
In ×1 at 0.4972 0.9979 0.4945; neighbours 7 Br at 3.27–3.51 Å
In ×1 at 0.0079 0.5175 0.5240; neighbours 7 Br at 3.26–3.59 Å
In ×1 at 0.0258 0.0202 0.6622; neighbours 8 Br at 3.06–3.50 Å
In ×1 at 0.5327 0.8504 0.0070; neighbours 8 Br at 3.03–3.60 Å
In ×1 at 0.8518 0.5404 0.0050; neighbours 6 Br at 2.97–3.60 Å
In ×1 at 0.6462 0.6475 0.6619; neighbours 8 Br at 3.02–3.50 Å
In ×1 at 0.4722 0.1420 0.0022; neighbours 7 Br at 3.10–3.56 Å
In ×1 at 0.1443 0.4765 0.0013; neighbours 8 Br at 3.09–3.59 Å
Sn ×1 at 0.6815 0.6709 0.3019; neighbours 5 Br at 2.73–3.57 Å
Sn ×1 at 0.3457 0.3422 0.7363; neighbours 7 Br at 2.72–3.55 Å
Sn ×1 at 0.8560 0.1586 0.9847; neighbours 6 Br at 2.71–3.44 Å
Sn ×1 at 0.1680 0.8574 0.0269; neighbours 6 Br at 2.73–3.54 Å
Sn ×1 at 0.7296 0.2854 0.5167; neighbours 6 Br at 2.71–3.54 Å
Sn ×1 at 0.2857 0.7591 0.5443; neighbours 7 Br at 2.74–3.59 Å
Sn ×1 at 0.3082 0.3572 0.3163; neighbours 6 Br at 2.74–3.57 Å
Sn ×1 at 0.9645 0.0157 0.3128; neighbours 5 Br at 2.71–3.48 Å
Br ×1 at 0.1591 0.1553 0.0145; neighbours 2 Sn at 2.74–3.44 Å, 1 In at 3.19 Å
Br ×1 at 0.6135 0.6114 0.9963; neighbours 2 In at 2.97–3.03 Å, 2 Sn at 3.05–3.21 Å
Br ×1 at 0.8625 0.8580 0.0135; neighbours 2 Sn at 2.71–3.54 Å, 1 In at 3.18 Å
Br ×1 at 0.3823 0.3781 0.9948; neighbours 2 Sn at 2.72–3.57 Å, 2 In at 3.10–3.14 Å
Br ×1 at 0.1817 0.1701 0.3539; neighbours 3 Sn at 2.74–3.40 Å
Br ×1 at 0.8222 0.8091 0.6262; neighbours 1 Sn at 2.89 Å, 2 In at 3.02–3.06 Å
Br ×1 at 0.2987 0.6760 0.9748; neighbours 1 Sn at 2.75 Å, 2 In at 3.08 Å
Br ×1 at 0.6972 0.3103 0.0069; neighbours 1 Sn at 2.71 Å, 2 In at 3.16–3.18 Å
Br ×1 at 0.8419 0.1972 0.7688; neighbours 2 Sn at 2.75–3.38 Å, 3 In at 3.39–3.51 Å
Br ×1 at 0.4242 0.0553 0.2308; neighbours 2 Sn at 2.76–3.31 Å, 3 In at 3.27–3.56 Å
Br ×1 at 0.9365 0.7079 0.3536; neighbours 2 Sn at 2.74–3.53 Å, 3 In at 3.25–3.59 Å
Br ×1 at 0.3344 0.5741 0.6254; neighbours 3 Sn at 2.78–3.55 Å, 3 In at 3.38–3.53 Å
Br ×1 at 0.7067 0.9243 0.3554; neighbours 2 Sn at 2.73–3.48 Å, 3 In at 3.31–3.51 Å
Br ×1 at 0.5712 0.3383 0.6286; neighbours 2 Sn at 2.71–3.43 Å, 3 In at 3.45–3.52 Å
Br ×1 at 0.2101 0.8456 0.7583; neighbours 2 Sn at 2.85–3.39 Å, 4 In at 3.31–3.60 Å
Br ×1 at 0.0676 0.4164 0.2329; neighbours 3 Sn at 2.82–3.59 Å, 2 In at 3.53–3.59 Å
Br ×1 at 0.1751 0.8086 0.2321; neighbours 1 Sn at 2.73 Å, 3 In at 3.29–3.60 Å
Br ×1 at 0.5552 0.9167 0.7571; neighbours 2 Sn at 2.74–3.29 Å, 4 In at 3.31–3.53 Å
Br ×1 at 0.0752 0.3011 0.6386; neighbours 2 Sn at 2.77–3.30 Å, 3 In at 3.41–3.50 Å
Br ×1 at 0.6303 0.4008 0.3569; neighbours 2 Sn at 2.74–3.57 Å, 2 In at 3.30–3.37 Å
Br ×1 at 0.3049 0.0719 0.6364; neighbours 2 Sn at 2.77–3.31 Å, 3 In at 3.34–3.50 Å
Br ×1 at 0.4041 0.6222 0.3505; neighbours 2 Sn at 3.03–3.12 Å, 2 In at 3.29–3.37 Å
Br ×1 at 0.8154 0.1644 0.2442; neighbours 3 Sn at 2.72–3.54 Å, 2 In at 3.56–3.60 Å
Br ×1 at 0.9126 0.5482 0.7512; neighbours 2 Sn at 2.78–3.41 Å, 4 In at 3.26–3.53 Å
Volume 154.6 Å³ per formula unit, formation energy -0.795 eV/atom

---

Na9Ca2Ta10Si9P9O72
Space group P1 (No. 1), 111 atoms in the conventional cell
Cell: a = 8.810 Å, b = 8.813 Å, c = 22.095 Å, α = 89.78 °, β = 89.69 °, γ = 60.12 °
Na: neighbours 6 to 8 O at 2.21–3.02 Å
Ca: neighbours 6 O at 2.21–2.43 Å
Ta: neighbours 6 O at 1.87–2.09 Å
Si: neighbours 4 O at 1.55–1.68 Å
P: neighbours 4 O at 1.48–1.56 Å
O: neighbours 0 to 1 P at 1.48–1.56 Å, 0 to 1 Ta at 1.87–2.09 Å, 0 to 1 Si at 1.55–1.68 Å, 0 to 3 Na at 2.21–3.02 Å, 0 to 1 Ca at 2.21–2.43 Å
Volume 1487.4 Å³ per formula unit, formation energy -2.914 eV/atom

---

CeUN2
Space group R-3m (No. 166), 12 atoms in the conventional cell
Cell: a = 3.496 Å, c = 17.271 Å
Ce ×3 at 0.6667 0.3333 0.3333; neighbours 6 N at 2.58 Å
U ×3 at 0.3333 0.6667 0.1667; neighbours 6 N at 2.39 Å
N ×6 at 0.0000 0.0000 0.2405; neighbours 3 U at 2.39 Å, 3 Ce at 2.58 Å
Volume 60.9 Å³ per formula unit, formation energy -1.598 eV/atom
Same arrangement of atoms: LiTbSe2, NaErSe2, NaLuO2, LiCrO2

---

Ba4Hg3Tl13
Space group Cm (No. 8), 40 atoms in the conventional cell
Cell: a = 12.080 Å, b = 5.164 Å, c = 18.840 Å, β = 99.69 °
Ba ×2 at 0.3145 0.0000 0.1444; neighbours 14 Tl at 3.57–4.25 Å, 2 Hg at 3.67 Å, 3 Ba at 4.53–5.16 Å
Ba ×2 at 0.3140 0.5000 0.6459; neighbours 11 Tl at 3.55–4.15 Å, 5 Hg at 3.62–3.91 Å, 3 Ba at 4.44–5.16 Å
Ba ×2 at 0.1832 0.0000 0.3561; neighbours 13 Tl at 3.56–4.19 Å, 3 Hg at 3.80–3.82 Å, 3 Ba at 4.53–5.16 Å
Ba ×2 at 0.1869 0.5000 0.8539; neighbours 11 Tl at 3.55–4.17 Å, 5 Hg at 3.62–3.91 Å, 3 Ba at 4.44–5.16 Å
Tl ×2 at 0.4715 0.0000 0.3277; neighbours 2 Hg at 2.92 Å, 2 Tl at 3.04–3.14 Å, 4 Ba at 3.61–3.65 Å
Tl ×2 at 0.4753 0.5000 0.8245; neighbours 3 Hg at 2.96–3.04 Å, 1 Tl at 3.04 Å, 4 Ba at 3.59–3.62 Å
Tl ×2 at 0.0207 0.0000 0.1745; neighbours 3 Tl at 2.99–3.03 Å, 1 Hg at 3.00 Å, 4 Ba at 3.57–3.69 Å
Tl ×2 at 0.0257 0.5000 0.6749; neighbours 3 Hg at 2.96–3.04 Å, 1 Tl at 3.04 Å, 4 Ba at 3.60–3.62 Å
Tl ×2 at 0.3866 0.5000 0.4437; neighbours 1 Hg at 2.97 Å, 4 Tl at 3.05–3.33 Å, 4 Ba at 3.75–4.19 Å
Tl ×2 at 0.3926 0.0000 0.9418; neighbours 1 Hg at 2.97 Å, 4 Tl at 3.05–3.36 Å, 4 Ba at 3.77–4.17 Å
Tl ×2 at 0.1138 0.5000 0.0542; neighbours 5 Tl at 3.03–3.33 Å, 4 Ba at 3.75–4.25 Å
Tl ×2 at 0.1064 0.0000 0.5579; neighbours 1 Hg at 2.96 Å, 4 Tl at 3.05–3.37 Å, 4 Ba at 3.78–4.15 Å
Tl ×2 at 0.1231 0.5000 0.4738; neighbours 5 Tl at 3.04–3.34 Å, 3 Ba at 3.56–3.65 Å
Tl ×2 at 0.1260 0.0000 0.9709; neighbours 5 Tl at 3.04–3.36 Å, 3 Ba at 3.55–3.66 Å
Tl ×2 at 0.3783 0.5000 0.0260; neighbours 5 Tl at 3.03–3.33 Å, 3 Ba at 3.58–3.65 Å
Tl ×2 at 0.3739 0.0000 0.5284; neighbours 5 Tl at 3.04–3.37 Å, 3 Ba at 3.55–3.65 Å
Tl ×2 at 0.1387 0.5000 0.2170; neighbours 1 Hg at 2.85 Å, 4 Tl at 2.99–3.14 Å, 5 Ba at 3.65–3.93 Å
Hg ×2 at 0.1370 0.0000 0.7174; neighbours 1 Hg at 2.81 Å, 4 Tl at 2.96–3.04 Å, 5 Ba at 3.62–3.91 Å
Hg ×2 at 0.3678 0.5000 0.2847; neighbours 5 Tl at 2.85–3.00 Å, 5 Ba at 3.67–3.82 Å
Hg ×2 at 0.3640 0.0000 0.7822; neighbours 1 Hg at 2.81 Å, 4 Tl at 2.96–3.04 Å, 5 Ba at 3.62–3.91 Å
Volume 579.2 Å³ per formula unit, formation energy -0.402 eV/atom

---

BaSm2O4
Space group Pnma (No. 62), 28 atoms in the conventional cell
Cell: a = 10.465 Å, b = 3.537 Å, c = 12.289 Å
Ba ×4 at 0.7519 0.7500 0.3518; neighbours 8 O at 2.74–2.98 Å
Sm ×4 at 0.0772 0.2500 0.8885; neighbours 6 O at 2.30–2.39 Å
Sm ×4 at 0.4229 0.7500 0.8893; neighbours 6 O at 2.29–2.41 Å
O ×4 at 0.0705 0.2500 0.0755; neighbours 3 Sm at 2.30–2.39 Å, 2 Ba at 2.74 Å
O ×4 at 0.9842 0.2500 0.7167; neighbours 3 Sm at 2.29–2.32 Å, 2 Ba at 2.89–2.98 Å
O ×4 at 0.3798 0.2500 0.0176; neighbours 3 Sm at 2.36–2.41 Å, 2 Ba at 2.74 Å
O ×4 at 0.2110 0.7500 0.8320; neighbours 3 Sm at 2.33–2.36 Å, 2 Ba at 2.90 Å
Volume 113.7 Å³ per formula unit, formation energy -3.543 eV/atom

---

MgFe10O16F4
Space group P1 (No. 1), 31 atoms in the conventional cell
Cell: a = 4.770 Å, b = 5.521 Å, c = 12.622 Å, α = 78.30 °, β = 86.43 °, γ = 87.33 °
Mg ×1 at 0.6551 0.0315 0.8554; neighbours 2 F at 1.88–1.95 Å, 3 O at 1.98–2.05 Å
Fe ×1 at 0.5267 0.4473 0.0090; neighbours 5 O at 1.93–2.06 Å, 1 F at 2.00 Å
Fe ×1 at 0.4782 0.3532 0.5893; neighbours 5 O at 1.89–2.14 Å, 1 F at 2.16 Å
Fe ×1 at 0.3427 0.7949 0.7506; neighbours 5 O at 1.75–2.02 Å
Fe ×1 at 0.5152 0.7261 0.3935; neighbours 5 O at 1.81–1.98 Å, 1 F at 2.14 Å
Fe ×1 at 0.5444 0.0721 0.2040; neighbours 5 O at 1.82–1.93 Å, 1 F at 2.14 Å
Fe ×1 at 0.9125 0.8434 0.5980; neighbours 5 O at 1.90–2.23 Å, 1 F at 2.08 Å
Fe ×1 at 0.9807 0.5715 0.1925; neighbours 5 O at 1.78–2.52 Å, 1 F at 1.95 Å
Fe ×1 at 0.0738 0.3533 0.8111; neighbours 4 O at 1.88–1.97 Å, 1 F at 2.09 Å
Fe ×1 at 0.0117 0.2658 0.4120; neighbours 4 O at 1.87–2.45 Å, 2 F at 1.99–2.04 Å
Fe ×1 at 0.0836 0.9704 0.0170; neighbours 5 O at 1.86–2.09 Å, 1 F at 2.28 Å
O ×1 at 0.7222 0.8201 0.7393; neighbours 2 Fe at 1.82–1.93 Å, 1 Mg at 2.05 Å
O ×1 at 0.8437 0.8789 0.1469; neighbours 3 Fe at 1.78–1.93 Å
O ×1 at 0.8181 0.5364 0.3288; neighbours 3 Fe at 1.82–1.98 Å
O ×1 at 0.8319 0.2484 0.9377; neighbours 3 Fe at 1.92–2.06 Å, 1 Mg at 1.98 Å
O ×1 at 0.7796 0.1683 0.5365; neighbours 3 Fe at 1.87–1.90 Å
O ×1 at 0.6727 0.6658 0.5293; neighbours 3 Fe at 1.88–1.99 Å
O ×1 at 0.6791 0.0257 0.3388; neighbours 3 Fe at 1.82–2.45 Å
O ×1 at 0.7208 0.3639 0.1452; neighbours 3 Fe at 1.85–1.97 Å
O ×1 at 0.2535 0.0498 0.6494; neighbours 3 Fe at 1.75–2.23 Å
O ×1 at 0.3451 0.7983 0.2662; neighbours 3 Fe at 1.81–2.52 Å
O ×1 at 0.3313 0.5318 0.8686; neighbours 3 Fe at 1.86–2.01 Å
O ×1 at 0.3578 0.1348 0.0707; neighbours 3 Fe at 1.86–1.93 Å
O ×1 at 0.2999 0.4445 0.4550; neighbours 3 Fe at 1.90 Å
O ×1 at 0.2409 0.0185 0.8561; neighbours 3 Fe at 1.97–2.09 Å, 1 Mg at 1.98 Å
O ×1 at 0.2233 0.6347 0.0720; neighbours 3 Fe at 1.84–1.96 Å
O ×1 at 0.1907 0.5684 0.6728; neighbours 4 Fe at 1.93–2.14 Å
F ×1 at 0.7507 0.7505 0.9602; neighbours 1 Mg at 1.88 Å, 2 Fe at 2.00–2.28 Å
F ×1 at 0.7142 0.3056 0.7327; neighbours 1 Mg at 1.95 Å, 2 Fe at 2.09–2.16 Å
F ×1 at 0.1739 0.9255 0.4586; neighbours 3 Fe at 1.99–2.14 Å
F ×1 at 0.2037 0.2839 0.2620; neighbours 3 Fe at 1.95–2.14 Å
Volume 324.7 Å³ per formula unit, formation energy -1.709 eV/atom

* * *

# Relaxed crystal structure (±3 kJ/mol per atom)

CrO2
Space group I-42d (No. 122), 24 atoms in the conventional cell
Cell: a = 5.604 Å, c = 8.400 Å
Cr ×8 at 0.4561 0.7500 0.6250
O ×16 at 0.7234 0.5160 0.6072
Volume 33.0 Å³ per formula unit, formation energy -525 kJ/mol